Polymorphs of Li2Cr2S3O12 (calculated, machine-learned potential, ±7 meV/atom)

a) Pbcn, 237.0 Å³ per formula unit, relative energy 7 meV/atom; a = 13.044 Å, b = 8.462 Å, c = 8.591 Å
   Li: 4 O at 1.89–1.98 Å
   Cr: 6 O at 2.03–2.43 Å
   S: 4 O at 1.44–1.49 Å
   O: 1 S at 1.44–1.49 Å, 1 Cr at 2.03–2.43 Å, 0 to 1 Li at 1.89–1.98 Å

b) Pbca, 225.0 Å³ per formula unit, relative energy 0 meV/atom; a = 8.495 Å, b = 8.701 Å, c = 24.351 Å
   Li: 4 to 5 O at 1.94–2.44 Å
   Cr: 6 O at 2.00–2.54 Å
   S: 4 O at 1.45–1.49 Å
   O: 1 S at 1.45–1.49 Å, 0 to 2 Li at 1.94–2.44 Å, 0 to 2 Cr at 2.00–2.54 Å

c) C2/c, 226.6 Å³ per formula unit, relative energy 5 meV/atom; a = 13.494 Å, b = 8.549 Å, c = 9.028 Å, β = 119.5 °
   Li: 5 O at 1.98–2.41 Å
   Cr: 5 O at 2.03–2.20 Å
   S: 4 O at 1.45–1.49 Å
   O: 1 S at 1.45–1.49 Å, 0 to 1 Cr at 2.03–2.20 Å, 0 to 2 Li at 1.98–2.41 Å


Polymorphs of Li2Cr3BiO8 (±9 kJ/mol)

a) R-3m, 151.6 Å³ per formula unit, energy above the lowest 14.7 kJ/mol
   Li: 4 O at 1.98–2.09 Å
   Cr: 6 O at 1.98–2.00 Å
   Bi: 6 O at 2.10 Å
   O: 3 Cr at 1.98 Å, 1 Li at 2.09 Å
   O: 1 Li at 1.98 Å, 2 Cr at 2.00 Å, 1 Bi at 2.10 Å
b) P4_332, 151.4 Å³ per formula unit, energy above the lowest 0.0 kJ/mol
   Li: 4 O at 1.92–2.03 Å
   Cr: 6 O at 1.95–2.03 Å
   Bi: 6 O at 2.11 Å
   O: 2 Cr at 2.00–2.03 Å, 1 Li at 2.03 Å, 1 Bi at 2.11 Å
   O: 1 Li at 1.92 Å, 3 Cr at 1.95 Å